# Crystal structures (computed, ±0.05 eV per atom)

Zr5Si3
Space group P6_3/mcm (No. 193), 16 atoms in the conventional cell
Cell: a = 7.943 Å, c = 5.546 Å
Zr ×6 at 0.7468 0.7468 0.2500
Zr ×4 at 0.3333 0.6667 0.5000
Si ×6 at 0.6100 0.6100 0.7500
Volume 151.5 Å³ per formula unit, formation energy -6.99 eV per formula unit
Same arrangement of atoms: V5Ge3, Tm5Sn3, Y5Tl3, Ho5Pt3

---

ZrSi
Space group I4_1/amd (No. 141), 8 atoms in the conventional cell, origin choice 2
Cell: a = 5.141 Å, c = 5.566 Å
Zr ×4 at 0.0000 0.7500 0.1250
Si ×4 at 0.5000 0.2500 0.1250
Volume 36.8 Å³ per formula unit, formation energy -0.06 eV per formula unit

---

ZrSi
Space group Pnma (No. 62), 8 atoms in the conventional cell
Cell: a = 6.985 Å, b = 3.761 Å, c = 5.292 Å
Zr ×4 at 0.6758 0.7500 0.1249
Si ×4 at 0.5430 0.7500 0.6385
Volume 34.8 Å³ per formula unit, formation energy -1.95 eV per formula unit

---

ZrSi
Space group Cmcm (No. 63), 8 atoms in the conventional cell
Cell: a = 3.753 Å, b = 9.899 Å, c = 3.734 Å
Zr ×4 at 0.5000 0.3549 0.7500
Si ×4 at 0.5000 0.0791 0.7500
Volume 34.7 Å³ per formula unit, formation energy -1.95 eV per formula unit

---

Zr3Si
Space group P4_2/n (No. 86), 32 atoms in the conventional cell, origin choice 2
Cell: a = 10.963 Å, c = 5.414 Å
Zr ×8 at 0.6673 0.3583 0.2809
Zr ×8 at 0.6115 0.7218 0.4735
Zr ×8 at 0.5711 0.4661 0.7598
Si ×8 at 0.5449 0.7079 0.9642
Volume 81.3 Å³ per formula unit, formation energy -2.41 eV per formula unit
Same arrangement of atoms: Tm3Sb, Hf3P, Ti3Si, Y3Sb

---

ZrSi2
Space group Cmcm (No. 63), 12 atoms in the conventional cell
Cell: a = 3.678 Å, b = 14.717 Å, c = 3.653 Å
Zr ×4 at 0.5000 0.1054 0.2500
Si ×4 at 0.0000 0.0530 0.7500
Si ×4 at 0.0000 0.2496 0.2500
Volume 49.4 Å³ per formula unit, formation energy -2.00 eV per formula unit

---

Sm
Space group R-3m (No. 166), 9 atoms in the conventional cell
Cell: a = 3.581 Å, c = 26.014 Å
Sm ×3 at 0.0000 0.0000 0.0000
Sm ×6 at 0.0000 0.0000 0.2220
Volume 32.1 Å³ per formula unit, formation energy 0.00 eV per formula unit
Same arrangement of atoms: Ag, Pm, Dy, Gd

---

Sm
Space group P6_3/mmc (No. 194), 4 atoms in the conventional cell
Cell: a = 3.572 Å, c = 11.572 Å
Sm ×2 at 0.0000 0.0000 0.0000
Sm ×2 at 0.3333 0.6667 0.2500
Volume 32.0 Å³ per formula unit, formation energy 0.00 eV per formula unit
Same arrangement of atoms: Gd, Pr, In, Cu